## Crystal structures of Ni7P6O24 (computed, ±6 kcal/mol)

A) C2/m, 441.2 Å³ per formula unit, energy above the lowest 5.5 kcal/mol
   Ni: 6 O at 1.88–2.09 Å
   P: 4 O at 1.47–1.59 Å
   O: 1 P at 1.47–1.59 Å, 1 to 2 Ni at 1.88–2.09 Å

B) P-1, 380.9 Å³ per formula unit, energy above the lowest 0.0 kcal/mol
   Ni: 5 to 6 O at 1.81–2.16 Å
   P: 4 O at 1.48–1.57 Å
   O: 1 P at 1.48–1.57 Å, 1 to 2 Ni at 1.81–2.16 Å

C) P-1, 436.0 Å³ per formula unit, energy above the lowest 63.2 kcal/mol
   Ni: 6 O at 1.87–2.29 Å
   P: 4 O at 1.48–1.60 Å
   O: 1 P at 1.48–1.60 Å, 0 to 3 Ni at 1.87–2.29 Å

---

## Crystal structures of NiS2O12 (±10 kJ/mol)

a) P-1, 221.6 Å³ per formula unit, relative energy 8.8 kJ/mol; a = 4.802 Å, b = 6.125 Å, c = 7.927 Å, α = 78.6 °, β = 76.1 °, γ = 89.9 °
   Ni: 6 O at 1.99–2.19 Å
   S: 4 O at 1.46–1.48 Å
   O: 0 to 1 S at 1.46–1.48 Å, 0 to 1 Ni at 1.99–2.19 Å, 0 to 1 O at 1.20 Å

b) P1, 218.0 Å³ per formula unit, relative energy 29.5 kJ/mol; a = 4.980 Å, b = 6.507 Å, c = 7.775 Å, α = 112.7 °, β = 103.2 °, γ = 98.8 °
   Ni: 6 O at 1.98–2.21 Å
   S: 4 O at 1.42–1.51 Å
   O: 0 to 1 S at 1.42–1.51 Å, 0 to 1 Ni at 1.98–2.21 Å, 0 to 1 O at 1.20 Å

c) P-1, 225.9 Å³ per formula unit, relative energy 786.6 kJ/mol; a = 4.943 Å, b = 6.880 Å, c = 6.883 Å, α = 76.7 °, β = 89.7 °, γ = 82.9 °
   Ni: 4 O at 1.68–1.92 Å
   S: 2 O at 1.43 Å
   O: 0 to 1 S at 1.43 Å, 0 to 2 O at 1.24–1.31 Å, 0 to 1 Ni at 1.68–1.92 Å

d) P1, 229.7 Å³ per formula unit, relative energy 0.0 kJ/mol; a = 5.160 Å, b = 5.948 Å, c = 8.527 Å, α = 99.6 °, β = 104.3 °, γ = 109.7 °
   Ni: 5 O at 1.67–2.07 Å
   S: 4 O at 1.41–1.68 Å
   O: 0 to 2 S at 1.41–1.68 Å, 0 to 1 Ni at 1.67–2.07 Å, 0 to 1 O at 1.20 Å

---

## Relaxed crystal structures (±3 kJ/mol per atom)

Li2NiS2O8
Space group Pbca (No. 61), 104 atoms in the conventional cell
Cell: a = 8.984 Å, b = 13.443 Å, c = 9.094 Å
Li ×8 at 0.7188 0.3735 0.9657; neighbours 6 O at 2.02–2.27 Å
Li ×8 at 0.5442 0.8724 0.7246; neighbours 5 O at 1.94–2.36 Å
Ni ×8 at 0.8975 0.6223 0.8615; neighbours 6 O at 2.00–2.09 Å
S ×8 at 0.4295 0.2273 0.5749; neighbours 4 O at 1.46–1.49 Å
S ×8 at 0.8123 0.9913 0.6603; neighbours 4 O at 1.46 Å
O ×8 at 0.0024 0.8483 0.9818; neighbours 1 S at 1.46 Å, 2 Li at 1.94–2.02 Å
O ×8 at 0.2653 0.2225 0.5727; neighbours 1 S at 1.48 Å, 1 Ni at 2.08 Å, 1 Li at 2.10 Å
O ×8 at 0.0137 0.7218 0.7266; neighbours 1 S at 1.47 Å, 1 Li at 2.09 Å, 1 Ni at 2.09 Å
O ×8 at 0.2718 0.9167 0.3109; neighbours 1 S at 1.47 Å, 1 Ni at 2.00 Å, 1 Li at 2.11 Å
O ×8 at 0.2991 0.5227 0.4997; neighbours 1 S at 1.47 Å, 1 Ni at 2.04 Å, 1 Li at 2.15 Å
O ×8 at 0.7556 0.5946 0.2421; neighbours 1 S at 1.46 Å, 2 Li at 1.96–2.09 Å
O ×8 at 0.9690 0.0050 0.7050; neighbours 1 S at 1.48 Å, 1 Li at 2.01 Å, 1 Ni at 2.07 Å
O ×8 at 0.4632 0.1699 0.0237; neighbours 1 S at 1.49 Å, 1 Ni at 2.04 Å, 2 Li at 2.27–2.36 Å
Volume 137.3 Å³ per formula unit, formation energy -2349 kJ/mol

LiNi2S3O12
Space group P-1 (No. 2), 36 atoms in the conventional cell
Cell: a = 8.123 Å, b = 8.173 Å, c = 8.275 Å, α = 89.30 °, β = 61.60 °, γ = 61.13 °
Li ×1 at 0.0000 0.0000 0.0000; neighbours 4 O at 2.08–2.20 Å
Li ×1 at 0.0000 0.5000 0.5000; neighbours 4 O at 2.21–2.24 Å
Ni ×2 at 0.7138 0.6394 0.9457; neighbours 6 O at 1.84–2.14 Å
Ni ×2 at 0.2788 0.8589 0.5704; neighbours 6 O at 2.01–2.05 Å
S ×2 at 0.7983 0.9379 0.7471; neighbours 4 O at 1.45–1.53 Å
S ×2 at 0.4984 0.4635 0.2490; neighbours 4 O at 1.45–1.49 Å
S ×2 at 0.7986 0.7559 0.2361; neighbours 4 O at 1.44–1.50 Å
O ×2 at 0.9827 0.8907 0.7710; neighbours 1 S at 1.47 Å, 1 Ni at 2.05 Å, 1 Li at 2.20 Å
O ×2 at 0.8600 0.8993 0.2268; neighbours 1 S at 1.47 Å, 1 Ni at 2.03 Å, 1 Li at 2.08 Å
O ×2 at 0.3170 0.5119 0.8865; neighbours 1 S at 1.49 Å, 1 Ni at 1.86 Å
O ×2 at 0.6430 0.3931 0.5663; neighbours 1 S at 1.45 Å, 1 Ni at 2.01 Å
O ×2 at 0.7732 0.7639 0.7512; neighbours 1 S at 1.53 Å, 1 Ni at 1.88 Å, 1 Li at 2.24 Å
O ×2 at 0.3503 0.4926 0.1809; neighbours 1 S at 1.48 Å, 1 Ni at 1.90 Å
O ×2 at 0.6089 0.2644 0.2589; neighbours 1 S at 1.46 Å, 1 Ni at 2.04 Å
O ×2 at 0.1476 0.0467 0.4443; neighbours 1 S at 1.45 Å, 1 Ni at 2.01 Å
O ×2 at 0.8402 0.7131 0.0397; neighbours 1 S at 1.50 Å, 1 Ni at 1.84 Å
O ×2 at 0.4028 0.8902 0.1012; neighbours 1 S at 1.45 Å, 1 Ni at 2.05 Å
O ×2 at 0.5701 0.8325 0.3832; neighbours 1 S at 1.44 Å, 1 Ni at 2.02 Å
O ×2 at 0.9483 0.5813 0.2652; neighbours 1 S at 1.47 Å, 1 Ni at 2.14 Å, 1 Li at 2.21 Å
Volume 203.0 Å³ per formula unit, formation energy -2631 kJ/mol

---

### Ni9Sn2S2
Space group I-4m2 (No. 119), 26 atoms in the conventional cell
Cell: a = 3.688 Å, c = 24.993 Å
Ni ×4 at 0.0000 0.0000 0.7500; neighbours 8 Ni at 2.59–2.61 Å, 4 Sn at 2.63 Å
Ni ×4 at 0.5000 0.0000 0.6771; neighbours 8 Ni at 2.59–2.68 Å, 4 Sn at 2.61 Å
Ni ×4 at 0.0000 0.0000 0.6013; neighbours 2 S at 2.24 Å, 7 Ni at 2.53–2.64 Å, 2 Sn at 2.61 Å
Ni ×4 at 0.5000 0.5000 0.5995; neighbours 2 S at 2.22 Å, 6 Ni at 2.61–2.68 Å, 2 Sn at 2.64 Å
Ni ×2 at 0.0000 0.0000 0.5000; neighbours 4 S at 2.23 Å, 2 Ni at 2.53 Å
Sn ×4 at 0.0000 0.5000 0.6751; neighbours 12 Ni at 2.61–2.64 Å
S ×4 at 0.5000 0.0000 0.5501; neighbours 6 Ni at 2.22–2.24 Å
Volume 170.0 Å³ per formula unit, formation energy −414 kJ/mol

### Ni3Sn2S2
Space group R-3m (No. 166), 21 atoms in the conventional cell
Cell: a = 5.447 Å, c = 13.104 Å
Ni ×9 at 0.5000 0.0000 0.0000; neighbours 2 S at 2.18 Å
Sn ×3 at 0.0000 0.0000 0.0000; neighbours 2 S at 2.85 Å
Sn ×3 at 0.6667 0.3333 0.8333; neighbours 6 S at 3.22 Å
S ×6 at 0.6667 0.3333 0.5510; neighbours 3 Ni at 2.18 Å, 4 Sn at 2.85–3.22 Å
Volume 112.2 Å³ per formula unit, formation energy −320 kJ/mol

### Ni3Ta2S8
Space group Pbam (No. 55), 26 atoms in the conventional cell
Cell: a = 10.106 Å, b = 14.071 Å, c = 3.315 Å
Ta ×4 at 0.7021 0.1194 0.0000; neighbours 6 S at 2.39–2.47 Å
Ni ×4 at 0.8687 0.2246 0.5000; neighbours 5 S at 2.25–2.33 Å
Ni ×2 at 0.5000 0.0000 0.5000; neighbours 4 S at 2.20 Å
S ×4 at 0.4725 0.8448 0.5000; neighbours 2 Ni at 2.20–2.33 Å, 2 Ta at 2.47 Å
S ×4 at 0.2460 0.2134 0.0000; neighbours 2 Ni at 2.25 Å, 1 Ta at 2.39 Å
S ×4 at 0.2190 0.5086 0.5000; neighbours 1 Ni at 2.22 Å, 2 Ta at 2.45 Å
S ×4 at 0.0597 0.8708 0.0000; neighbours 2 Ni at 2.25 Å, 1 Ta at 2.41 Å
Volume 235.7 Å³ per formula unit, formation energy −1067 kJ/mol

---

## Mixtures of solids and their lowest-energy products at 0 K

3 NiS + 2 Nd → 3 Ni + Nd2S3
Formation energies (kJ/mol): NiS -91.8; Nd 0.0; Ni 0.0; Nd2S3 -1168.2.
ΔE = 3×(0.0) + 1×(-1168.2) − 3×(-91.8) − 2×(0.0) ≈ -893 ± 30 kJ/mol

3 YbCl3 + 2 Tb → Tb2Cl3 + 3 YbCl2
Formation energies (kJ/mol): YbCl3 -928.6; Tb 0.0; Tb2Cl3 -1013.7; YbCl2 -768.9.
ΔE = 1×(-1013.7) + 3×(-768.9) − 3×(-928.6) − 2×(0.0) ≈ -535 ± 30 kJ/mol

---

NiS + In2S3 = NiIn2S4   -0.03 ± 0.16 eV
Sc2O3 + Gd2O3 = 2 GdScO3   -0.14 ± 0.17 eV

---

NiS + BeS: no products of lower energy found
CaCl2 + CuCl2: no products of lower energy found
DyBr3 + TiBr4: no products of lower energy found
CaF2 + Rb: no products of lower energy found
5 WO2 + 4 Ta → 5 W + 2 Ta2O5   -282 ± 9 kcal/mol
SmF3 + Tc: no products of lower energy found

---

NiS + Sm2S3: no products of lower energy found
TiI4 + CoI2: no products of lower energy found
ReS2 + Ce2S3: no products of lower energy found
Zr3N4 + 2 Ta ⟶ Ta2N + 3 ZrN   -2.52 ± 0.8 eV
4 AuF3 + 3 Tc ⟶ 4 Au + 3 TcF4   -15.16 ± 0.4 eV
Na2S + Cu: no products of lower energy found
UF6 + PdF4: no products of lower energy found
H2S + Mg ⟶ H2 + MgS   -2.92 ± 0.2 eV
5 LiCl + CrCl3 ⟶ Li5CrCl8   -0.02 ± 0.1 eV
PbBr2 + ZrBr4: no products of lower energy found